# Relaxed crystal structures (calculated, ±0.05 eV/atom)

Na3GeSe3
Space group P2_1/c (No. 14), 28 atoms in the conventional cell
Cell: a = 8.327 Å, b = 11.827 Å, c = 8.186 Å, β = 119.37 °
Na ×4 at 0.9667 0.7275 0.7173
Na ×4 at 0.7306 0.4396 0.5140
Na ×4 at 0.4967 0.8364 0.4782
Ge ×4 at 0.8412 0.0095 0.4632
Se ×4 at 0.6612 0.6194 0.7259
Se ×4 at 0.8322 0.5317 0.2382
Se ×4 at 0.7535 0.3027 0.8669
Volume 175.6 Å³ per formula unit, formation energy -1.032 eV/atom

---

Na2Ge2Se5
Space group Pna2_1 (No. 33), 36 atoms in the conventional cell
Cell: a = 13.882 Å, b = 6.117 Å, c = 11.049 Å
Na ×4 at 0.5621 0.9957 0.4991
Na ×4 at 0.9626 0.9994 0.2491
Ge ×4 at 0.7075 0.5329 0.3918
Ge ×4 at 0.6558 0.0396 0.2001
Se ×4 at 0.8379 0.3852 0.5032
Se ×4 at 0.7840 0.9022 0.6882
Se ×4 at 0.7398 0.3995 0.8538
Se ×4 at 0.0033 0.4998 0.7486
Se ×4 at 0.5612 0.4973 0.4833
Volume 234.6 Å³ per formula unit, formation energy -0.727 eV/atom

---

Na6Sm4Ge4Se17
Space group C2 (No. 5), 62 atoms in the conventional cell
Cell: a = 22.355 Å, b = 10.986 Å, c = 6.871 Å, β = 103.31 °
Na ×4 at 0.9071 0.5006 0.1596
Na ×4 at 0.5950 0.0090 0.2981
Na ×4 at 0.9931 0.8303 0.7575
Sm ×4 at 0.8065 0.8621 0.5713
Sm ×4 at 0.6837 0.6420 0.9161
Ge ×4 at 0.6452 0.6981 0.3775
Ge ×4 at 0.8479 0.7963 0.1084
Se ×4 at 0.9028 0.7205 0.4179
Se ×4 at 0.5884 0.7681 0.0736
Se ×4 at 0.7599 0.1106 0.6498
Se ×4 at 0.7426 0.3963 0.8619
Se ×4 at 0.6739 0.8523 0.6203
Se ×4 at 0.8131 0.6523 0.8574
Se ×4 at 0.8974 0.9436 0.9570
Se ×4 at 0.6021 0.5457 0.5386
Se ×2 at 0.0000 0.6128 0.0000
Volume 821.1 Å³ per formula unit, formation energy -1.238 eV/atom

---

Na2ZnGe2Se6
Space group I4/mcm (No. 140), 44 atoms in the conventional cell
Cell: a = 7.727 Å, c = 18.711 Å
Na ×8 at 0.5000 0.5000 0.3820
Zn ×4 at 0.5000 0.0000 0.2500
Ge ×8 at 0.5000 0.0000 0.4147
Se ×8 at 0.8366 0.3366 0.0000
Se ×16 at 0.6691 0.8309 0.3386
Volume 279.3 Å³ per formula unit, formation energy -0.759 eV/atom

---

Na12SnGe8
Space group P4_12_12 (No. 92), 168 atoms in the conventional cell
Cell: a = 14.064 Å, c = 21.769 Å
Na ×8 at 0.2559 0.5823 0.7476
Na ×8 at 0.9236 0.1228 0.1224
Na ×8 at 0.3779 0.1383 0.8447
Na ×8 at 0.3353 0.3579 0.7713
Na ×8 at 0.4382 0.6035 0.6300
Na ×8 at 0.6726 0.3502 0.9970
Na ×8 at 0.1185 0.3877 0.6745
Na ×8 at 0.4947 0.9803 0.9610
Na ×8 at 0.7314 0.4263 0.7728
Na ×8 at 0.9227 0.2282 0.2651
Na ×8 at 0.5660 0.7231 0.5163
Na ×8 at 0.9734 0.8621 0.3747
Sn ×4 at 0.9892 0.9892 0.5000
Sn ×4 at 0.5028 0.5028 0.0000
Ge ×8 at 0.7385 0.7690 0.1056
Ge ×8 at 0.5549 0.2202 0.3874
Ge ×8 at 0.8675 0.3144 0.0526
Ge ×8 at 0.2204 0.2780 0.8853
Ge ×8 at 0.1181 0.5827 0.1754
Ge ×8 at 0.6745 0.9175 0.6870
Ge ×8 at 0.0455 0.6990 0.1005
Ge ×8 at 0.0765 0.6395 0.6602
Volume 538.2 Å³ per formula unit, formation energy -0.165 eV/atom

---

Na3GeTe3
Space group P2_1/c (No. 14), 28 atoms in the conventional cell
Cell: a = 8.792 Å, b = 12.808 Å, c = 8.870 Å, β = 119.83 °
Na ×4 at 0.4936 0.3461 0.4777
Na ×4 at 0.7305 0.9419 0.5253
Na ×4 at 0.9681 0.2312 0.7260
Ge ×4 at 0.8477 0.9901 0.9647
Te ×4 at 0.7510 0.8018 0.8636
Te ×4 at 0.8414 0.0284 0.2452
Te ×4 at 0.6586 0.1233 0.7295
Volume 216.6 Å³ per formula unit, formation energy -0.778 eV/atom

---

Nb3Ge
Space group Pm-3n (No. 223), 8 atoms in the conventional cell
Cell: a = 5.121 Å
Nb ×6 at 0.7500 0.5000 0.0000
Ge ×2 at 0.5000 0.5000 0.5000
Volume 67.1 Å³ per formula unit, formation energy -0.344 eV/atom
Same arrangement of atoms: Mo3Ge, Ti3Au, V3Al, Nb3Pb

---

Nb5Ge4
Space group Pnma (No. 62), 36 atoms in the conventional cell
Cell: a = 6.697 Å, b = 13.120 Å, c = 6.785 Å
Nb ×8 at 0.0192 0.5872 0.8227
Nb ×8 at 0.8443 0.6247 0.3356
Nb ×4 at 0.1686 0.7500 0.4913
Ge ×8 at 0.6888 0.5405 0.0348
Ge ×4 at 0.3144 0.7500 0.8408
Ge ×4 at 0.0426 0.7500 0.1029
Volume 149.0 Å³ per formula unit, formation energy -0.499 eV/atom